# Crystal structures (calculated, ±0.07 eV/atom)

### Tm5NiPb3
Space group P6_3/mcm (No. 193), 18 atoms in the conventional cell
Cell: a = 8.932 Å, c = 6.508 Å
Tm ×6 at 0.7576 0.0000 0.7500; neighbours 2 Ni at 2.71 Å, 5 Pb at 3.10–3.54 Å, 10 Tm at 3.75–3.91 Å
Tm ×4 at 0.6667 0.3333 0.0000; neighbours 6 Pb at 3.18 Å, 8 Tm at 3.25–3.82 Å
Ni ×2 at 0.0000 0.0000 0.5000; neighbours 6 Tm at 2.71 Å
Pb ×6 at 0.0000 0.6027 0.2500; neighbours 9 Tm at 3.10–3.54 Å
Volume 224.8 Å³ per formula unit, formation energy -0.661 eV/atom

---

### MgNCl3O6
Space group C2/c (No. 15), 44 atoms in the conventional cell
Cell: a = 12.171 Å, b = 4.767 Å, c = 14.706 Å, β = 99.47 °
Mg ×4 at 0.5000 0.5000 0.5000; neighbours 4 O at 1.96–2.52 Å, 2 Cl at 2.38 Å
N ×4 at 0.5000 0.1290 0.7500; neighbours 2 Cl at 1.67 Å
Cl ×4 at 0.0000 0.5000 0.5000; neighbours 2 Mg at 2.38 Å
Cl ×8 at 0.0988 0.8251 0.7145; neighbours 1 O at 1.58 Å, 1 N at 1.67 Å
O ×8 at 0.2885 0.6771 0.6025; neighbours 1 O at 1.20 Å
O ×8 at 0.3159 0.4876 0.5568; neighbours 1 O at 1.20 Å, 1 Mg at 2.52 Å
O ×8 at 0.4338 0.4665 0.3693; neighbours 1 Cl at 1.58 Å, 1 Mg at 1.96 Å
Volume 210.4 Å³ per formula unit, formation energy -0.139 eV/atom

---

### CH8N4O4S
Space group P-1 (No. 2), 36 atoms in the conventional cell
Cell: a = 5.963 Å, b = 7.308 Å, c = 7.707 Å, α = 105.88 °, β = 100.07 °, γ = 95.01 °
H ×2 at 0.6325 0.9074 0.3353; neighbours 1 N at 1.01 Å
H ×2 at 0.9111 0.8582 0.3365; neighbours 1 N at 1.02 Å
H ×2 at 0.7302 0.3116 0.0415; neighbours 1 N at 1.05 Å
H ×2 at 0.5459 0.4182 0.1644; neighbours 1 N at 1.04 Å
H ×2 at 0.5919 0.2400 0.3598; neighbours 1 N at 1.03 Å
H ×2 at 0.8345 0.4697 0.2582; neighbours 1 N at 1.04 Å
H ×2 at 0.0858 0.2543 0.1828; neighbours 1 N at 1.02 Å
H ×2 at 0.1389 0.0284 0.2030; neighbours 1 N at 1.02 Å
C ×2 at 0.8359 0.0948 0.2573; neighbours 3 N at 1.32–1.37 Å
S ×2 at 0.7347 0.3470 0.7201; neighbours 4 O at 1.47 Å
N ×2 at 0.7014 0.3628 0.1752; neighbours 3 H at 1.04 Å, 1 N at 1.42 Å
N ×2 at 0.7922 0.9467 0.3185; neighbours 2 H at 1.01 Å, 1 C at 1.32 Å
N ×2 at 0.0306 0.1292 0.2062; neighbours 2 H at 1.02 Å, 1 C at 1.32 Å
N ×2 at 0.6630 0.2043 0.2439; neighbours 1 H at 1.03 Å, 1 C at 1.37 Å, 1 N at 1.42 Å
O ×2 at 0.7339 0.5365 0.8536; neighbours 1 S at 1.48 Å
O ×2 at 0.7392 0.2001 0.8205; neighbours 1 S at 1.48 Å
O ×2 at 0.5246 0.2979 0.5751; neighbours 1 S at 1.47 Å
O ×2 at 0.9398 0.3522 0.6383; neighbours 1 S at 1.47 Å
Volume 157.4 Å³ per formula unit, formation energy -0.639 eV/atom

---

### PuHf3
Space group P6_3/mmc (No. 194), 8 atoms in the conventional cell
Cell: a = 6.400 Å, c = 5.158 Å
Pu ×2 at 0.6667 0.3333 0.2500; neighbours 12 Hf at 3.19 Å, 6 Pu at 4.51 Å
Hf ×6 at 0.3266 0.1633 0.7500; neighbours 8 Hf at 3.14–3.26 Å, 4 Pu at 3.19 Å
Volume 91.5 Å³ per formula unit, formation energy 0.098 eV/atom

---

### LiMoP2O7
Space group P2_1/c (No. 14), 44 atoms in the conventional cell
Cell: a = 6.973 Å, b = 8.409 Å, c = 9.867 Å, β = 111.71 °
Li ×4 at 0.1733 0.6403 0.7533; neighbours 4 O at 1.94–2.04 Å
Mo ×4 at 0.7775 0.4990 0.7522; neighbours 6 O at 2.08–2.13 Å
P ×4 at 0.6188 0.2128 0.9442; neighbours 4 O at 1.51–1.60 Å
P ×4 at 0.2116 0.3193 0.9416; neighbours 4 O at 1.50–1.60 Å
O ×4 at 0.7366 0.3012 0.8665; neighbours 1 P at 1.51 Å, 1 Li at 2.04 Å, 1 Mo at 2.09 Å
O ×4 at 0.1013 0.0393 0.3489; neighbours 1 P at 1.52 Å, 1 Li at 1.94 Å, 1 Mo at 2.13 Å
O ×4 at 0.5290 0.4392 0.3645; neighbours 1 P at 1.51 Å, 1 Mo at 2.08 Å
O ×4 at 0.5594 0.6670 0.0577; neighbours 2 P at 1.60 Å
O ×4 at 0.8754 0.8377 0.1318; neighbours 1 P at 1.52 Å, 1 Li at 1.99 Å, 1 Mo at 2.09 Å
O ×4 at 0.7542 0.1859 0.1026; neighbours 1 P at 1.51 Å, 1 Li at 1.97 Å, 1 Mo at 2.11 Å
O ×4 at 0.2203 0.3274 0.0956; neighbours 1 P at 1.50 Å, 1 Mo at 2.09 Å
Volume 134.4 Å³ per formula unit, formation energy -2.363 eV/atom

---

### Na3Ce2C4O12F
Space group P6_3/mmc (No. 194), 44 atoms in the conventional cell
Cell: a = 5.042 Å, c = 22.549 Å
Na ×4 at 0.3333 0.6667 0.4763; neighbours 9 O at 2.52–2.67 Å
Na ×2 at 0.0000 0.0000 0.2500; neighbours 6 O at 2.35 Å, 3 F at 2.91 Å
Ce ×4 at 0.6667 0.3333 0.1452; neighbours 1 F at 2.36 Å, 9 O at 2.49–2.62 Å
C ×4 at 0.0000 0.0000 0.9372; neighbours 3 O at 1.28 Å
C ×4 at 0.3333 0.6667 0.3235; neighbours 3 O at 1.28 Å
O ×12 at 0.1470 0.8530 0.5619; neighbours 1 C at 1.28 Å, 1 Ce at 2.49 Å, 3 Na at 2.52–2.67 Å
O ×12 at 0.1868 0.3737 0.1751; neighbours 1 C at 1.28 Å, 1 Na at 2.35 Å, 2 Ce at 2.62 Å
F ×2 at 0.3333 0.6667 0.7500; neighbours 2 Ce at 2.36 Å, 3 Na at 2.91 Å
Volume 248.2 Å³ per formula unit, formation energy -2.436 eV/atom